# Relaxed crystal structures (calculated, ±1.2 kcal/mol per atom)

### ZrMn6Ga2Sn4
Space group P6/mmm (No. 191), 13 atoms in the conventional cell
Cell: a = 5.330 Å, c = 8.726 Å
Zr ×1 at 0.0000 0.0000 0.5000; neighbours 8 Sn at 2.93–3.08 Å, 12 Mn at 3.47 Å
Mn ×6 at 0.5000 0.5000 0.7551; neighbours 2 Ga at 2.63 Å, 4 Mn at 2.67 Å, 4 Sn at 2.71–2.76 Å, 2 Zr at 3.47 Å
Ga ×2 at 0.6667 0.3333 0.0000; neighbours 6 Mn at 2.63 Å
Sn ×2 at 0.0000 0.0000 0.8360; neighbours 6 Mn at 2.76 Å, 1 Sn at 2.86 Å, 1 Zr at 2.93 Å
Sn ×2 at 0.6667 0.3333 0.5000; neighbours 6 Mn at 2.71 Å, 3 Sn at 3.08 Å, 3 Zr at 3.08 Å
Volume 214.7 Å³ per formula unit, formation energy -63 kcal/mol

### Zr2Mn12GaSn11
Space group P-6m2 (No. 187), 26 atoms in the conventional cell
Cell: a = 5.370 Å, c = 17.759 Å
Zr ×1 at 0.6667 0.3333 0.0000; neighbours 5 Sn at 2.90–3.10 Å, 3 Ga at 3.10 Å, 12 Mn at 3.43 Å
Zr ×1 at 0.6667 0.3333 0.5000; neighbours 8 Sn at 2.93–3.10 Å, 12 Mn at 3.48 Å
Mn ×6 at 0.1638 0.3277 0.1202; neighbours 1 Ga at 2.62 Å, 4 Mn at 2.64–2.73 Å, 5 Sn at 2.65–2.79 Å, 2 Zr at 3.43 Å
Mn ×6 at 0.1668 0.3336 0.6246; neighbours 4 Mn at 2.68 Å, 6 Sn at 2.70–2.78 Å, 2 Zr at 3.48 Å
Ga ×1 at 0.0000 0.0000 0.0000; neighbours 6 Mn at 2.62 Å, 3 Zr at 3.10 Å, 3 Sn at 3.10 Å
Sn ×2 at 0.6667 0.3333 0.1636; neighbours 6 Mn at 2.79 Å, 1 Zr at 2.90 Å, 7 Sn at 3.04–3.45 Å
Sn ×2 at 0.6667 0.3333 0.6652; neighbours 6 Mn at 2.78 Å, 1 Zr at 2.93 Å, 7 Sn at 3.04–3.47 Å
Sn ×2 at 0.0000 0.0000 0.2483; neighbours 6 Mn at 2.74 Å, 9 Sn at 3.10–3.46 Å
Sn ×2 at 0.3333 0.6667 0.2475; neighbours 6 Mn at 2.75 Å, 9 Sn at 3.10–3.47 Å
Sn ×1 at 0.0000 0.0000 0.5000; neighbours 6 Mn at 2.70 Å, 3 Zr at 3.10 Å, 3 Sn at 3.10 Å
Sn ×1 at 0.3333 0.6667 0.0000; neighbours 6 Mn at 2.65 Å, 3 Zr at 3.10 Å, 3 Ga at 3.10 Å
Sn ×1 at 0.3333 0.6667 0.5000; neighbours 6 Mn at 2.70 Å, 3 Zr at 3.10 Å, 3 Sn at 3.10 Å
Volume 443.5 Å³ per formula unit, formation energy -127 kcal/mol